## Crystal structures (computed, ±0.04 eV per atom)

### PmS2
Space group P4/nmm (No. 129), 6 atoms in the conventional cell, origin choice 2
Cell: a = 3.912 Å, c = 8.005 Å
Pm ×2 at 0.2500 0.2500 0.7254; neighbours 9 S at 2.86–2.94 Å
S ×2 at 0.2500 0.7500 0.0000; neighbours 4 Pm at 2.94 Å
S ×2 at 0.2500 0.2500 0.3655; neighbours 5 Pm at 2.86–2.88 Å
Volume 61.2 Å³ per formula unit, formation energy -5.99 eV per formula unit

---

### LuPaO4
Space group P4/mmm (No. 123), 6 atoms in the conventional cell
Cell: a = 3.751 Å, c = 5.277 Å
Lu ×1 at 0.5000 0.5000 0.0000; neighbours 8 O at 2.31 Å
Pa ×1 at 0.0000 0.0000 0.5000; neighbours 8 O at 2.28 Å
O ×4 at 0.0000 0.5000 0.7442; neighbours 2 Pa at 2.28 Å, 2 Lu at 2.31 Å
Volume 74.2 Å³ per formula unit, formation energy -24.42 eV per formula unit

---

### CuCeS2
Space group P2_1/c (No. 14), 16 atoms in the conventional cell
Cell: a = 6.514 Å, b = 7.203 Å, c = 6.824 Å, β = 98.34 °
Ce ×4 at 0.3085 0.4478 0.1982; neighbours 7 S at 2.83–3.04 Å
Cu ×4 at 0.9212 0.1608 0.9432; neighbours 4 S at 2.33–2.47 Å
S ×4 at 0.0912 0.1127 0.2778; neighbours 3 Cu at 2.35–2.47 Å, 3 Ce at 2.89–3.04 Å
S ×4 at 0.5853 0.2728 0.5009; neighbours 1 Cu at 2.33 Å, 4 Ce at 2.83–2.89 Å
Volume 79.2 Å³ per formula unit, formation energy -6.80 eV per formula unit

---

### MgV8O20
Space group Pm (No. 6), 29 atoms in the conventional cell
Cell: a = 9.839 Å, b = 3.602 Å, c = 9.909 Å, β = 90.88 °
Mg ×1 at 0.3350 0.0000 0.2072; neighbours 5 O at 1.98–2.34 Å
V ×1 at 0.0074 0.0000 0.1211; neighbours 5 O at 1.58–1.98 Å
V ×1 at 0.5342 0.5000 0.3818; neighbours 6 O at 1.73–2.32 Å
V ×1 at 0.4866 0.0000 0.6191; neighbours 6 O at 1.58–2.63 Å
V ×1 at 0.9819 0.5000 0.8777; neighbours 6 O at 1.58–2.60 Å
V ×1 at 0.6081 0.5000 0.0742; neighbours 5 O at 1.59–2.00 Å
V ×1 at 0.0973 0.0000 0.4347; neighbours 5 O at 1.59–1.96 Å
V ×1 at 0.8887 0.5000 0.5683; neighbours 5 O at 1.60–1.99 Å
V ×1 at 0.4003 0.0000 0.9206; neighbours 5 O at 1.64–2.02 Å
O ×1 at 0.2629 0.0000 0.0121; neighbours 1 V at 1.64 Å, 1 Mg at 2.05 Å
O ×1 at 0.5321 0.0000 0.0785; neighbours 3 V at 1.95–2.02 Å, 1 Mg at 2.34 Å
O ×1 at 0.0369 0.5000 0.0716; neighbours 3 V at 1.89–1.99 Å
O ×1 at 0.8773 0.0000 0.2120; neighbours 1 V at 1.58 Å
O ×1 at 0.6576 0.5000 0.2413; neighbours 2 V at 1.72–1.86 Å
O ×1 at 0.1408 0.0000 0.2556; neighbours 2 V at 1.83–1.86 Å, 1 Mg at 1.98 Å
O ×1 at 0.3933 0.5000 0.2746; neighbours 1 V at 1.73 Å, 2 Mg at 2.00 Å
O ×1 at 0.5459 0.0000 0.4286; neighbours 3 V at 1.86–1.99 Å
O ×1 at 0.0370 0.5000 0.4346; neighbours 3 V at 1.90–1.99 Å
O ×1 at 0.7431 0.5000 0.4940; neighbours 2 V at 1.60–2.32 Å
O ×1 at 0.2448 0.0000 0.5030; neighbours 2 V at 1.59–2.63 Å
O ×1 at 0.9493 0.0000 0.5645; neighbours 3 V at 1.90–1.96 Å
O ×1 at 0.4623 0.5000 0.5688; neighbours 3 V at 1.88–1.99 Å
O ×1 at 0.6170 0.0000 0.7149; neighbours 1 V at 1.58 Å
O ×1 at 0.8554 0.5000 0.7405; neighbours 2 V at 1.74–1.83 Å
O ×1 at 0.3538 0.0000 0.7550; neighbours 2 V at 1.70–1.89 Å
O ×1 at 0.1181 0.5000 0.7957; neighbours 1 V at 1.58 Å
O ×1 at 0.9567 0.0000 0.9268; neighbours 3 V at 1.88–1.98 Å
O ×1 at 0.4621 0.5000 0.9312; neighbours 3 V at 1.90–2.00 Å
O ×1 at 0.7456 0.5000 0.9922; neighbours 2 V at 1.59–2.60 Å
Volume 351.1 Å³ per formula unit, formation energy -69.44 eV per formula unit

---

## Crystal structures (±0.05 eV/atom)

### PrB6
Space group Pm-3m (No. 221), 7 atoms in the conventional cell
Cell: a = 4.111 Å
Pr ×1 at 0.5000 0.5000 0.5000; neighbours 24 B at 3.02 Å, 6 Pr at 4.11 Å
B ×6 at 0.3007 0.0000 0.0000; neighbours 5 B at 1.64–1.75 Å, 4 Pr at 3.02 Å
Volume 69.5 Å³ per formula unit, formation energy -0.548 eV/atom
Same arrangement of atoms: DyB6, GdB6, TbB6, TmB6

---

### KCd4As3
Space group R-3m (No. 166), 24 atoms in the conventional cell
Cell: a = 4.456 Å, c = 35.701 Å
K ×3 at 0.3333 0.6667 0.1667; neighbours 6 As at 3.36 Å, 6 Cd at 3.78 Å, 6 K at 4.46 Å
Cd ×6 at 0.6667 0.3333 0.2444; neighbours 4 As at 2.64–3.17 Å, 3 Cd at 3.28 Å, 3 K at 3.78 Å
Cd ×6 at 0.6667 0.3333 0.0320; neighbours 4 As at 2.64–2.81 Å, 6 Cd at 3.28–3.44 Å
As ×6 at 0.6667 0.3333 0.1060; neighbours 4 Cd at 2.64 Å, 3 K at 3.36 Å
As ×3 at 0.0000 0.0000 0.0000; neighbours 8 Cd at 2.81–3.17 Å
Volume 204.6 Å³ per formula unit, formation energy -0.304 eV/atom
Same arrangement of atoms: RbCd4As3

---

### NiH14C3NCl3O2
Space group Pnma (No. 62), 96 atoms in the conventional cell
Cell: a = 16.416 Å, b = 7.117 Å, c = 7.911 Å
Ni ×4 at 0.5000 0.0000 0.5000; neighbours 2 O at 2.05 Å, 4 Cl at 2.40–2.45 Å
H ×8 at 0.4568 0.9302 0.1871; neighbours 1 O at 0.98 Å
H ×8 at 0.6371 0.6244 0.0227; neighbours 1 C at 1.09 Å
H ×4 at 0.6259 0.7500 0.7460; neighbours 1 N at 1.03 Å
H ×8 at 0.9824 0.5968 0.6840; neighbours 1 O at 0.98 Å
H ×8 at 0.7871 0.9195 0.7972; neighbours 1 C at 1.09 Å
H ×8 at 0.7283 0.5815 0.6072; neighbours 1 C at 1.09 Å
H ×8 at 0.1922 0.0439 0.7123; neighbours 1 C at 1.09 Å
H ×4 at 0.2695 0.2500 0.9538; neighbours 1 C at 1.09 Å
C ×8 at 0.7259 0.5784 0.7443; neighbours 3 H at 1.09 Å, 1 N at 1.48 Å
C ×4 at 0.1706 0.7500 0.5126; neighbours 3 H at 1.09 Å, 1 N at 1.48 Å
N ×4 at 0.6826 0.7500 0.8014; neighbours 1 H at 1.03 Å, 3 C at 1.48 Å
Cl ×4 at 0.5918 0.2500 0.0048
Cl ×4 at 0.0982 0.2500 0.0077; neighbours 2 Ni at 2.40 Å
Cl ×4 at 0.0958 0.7500 0.0759; neighbours 2 Ni at 2.45 Å
O ×8 at 0.5267 0.9581 0.7498; neighbours 2 H at 0.98 Å, 1 Ni at 2.05 Å
Volume 231.1 Å³ per formula unit, formation energy -0.619 eV/atom

---

### Ba2YbNbO6
Space group Fm-3m (No. 225), 40 atoms in the conventional cell
Cell: a = 8.357 Å
Ba ×8 at 0.7500 0.7500 0.2500; neighbours 12 O at 2.96 Å
Yb ×4 at 0.0000 0.5000 0.0000; neighbours 6 O at 2.19 Å
Nb ×4 at 0.0000 0.0000 0.0000; neighbours 6 O at 1.99 Å
O ×24 at 0.0000 0.5000 0.2623; neighbours 1 Nb at 1.99 Å, 1 Yb at 2.19 Å, 4 Ba at 2.96 Å
Volume 145.9 Å³ per formula unit, formation energy -3.405 eV/atom
Same arrangement of atoms: Pb2GaVO6, Cs2RbSbF6, Ba2ZrUO6, K2HgInF6

---

### MgCo6O8F4
Space group P1 (No. 1), 19 atoms in the conventional cell
Cell: a = 5.475 Å, b = 5.607 Å, c = 7.392 Å, α = 108.43 °, β = 96.29 °, γ = 113.67 °
Mg ×1 at 0.0325 0.0178 0.5024; neighbours 3 F at 1.92–2.05 Å, 3 O at 1.93–2.03 Å
Co ×1 at 0.3221 0.5270 0.8528; neighbours 5 O at 1.83–1.92 Å, 1 F at 2.03 Å
Co ×1 at 0.3920 0.9048 0.2656; neighbours 4 O at 1.78–1.97 Å
Co ×1 at 0.6342 0.0102 0.6773; neighbours 3 O at 1.80–1.94 Å, 3 F at 1.92–2.16 Å
Co ×1 at 0.6652 0.4887 0.1618; neighbours 5 O at 1.86–2.28 Å, 1 F at 2.14 Å
Co ×1 at 0.9943 0.4938 0.4955; neighbours 4 O at 1.85–1.90 Å, 2 F at 2.13–2.25 Å
Co ×1 at 0.0110 0.9918 0.0026; neighbours 3 O at 1.85–1.98 Å, 3 F at 2.05–2.13 Å
O ×1 at 0.0479 0.6911 0.3244; neighbours 3 Co at 1.90–1.97 Å, 1 Mg at 1.93 Å
O ×1 at 0.3467 0.6972 0.6672; neighbours 3 Co at 1.80–1.89 Å
O ×1 at 0.6129 0.8229 0.4019; neighbours 3 Co at 1.78–2.28 Å, 1 Mg at 2.03 Å
O ×1 at 0.2342 0.7891 0.0096; neighbours 3 Co at 1.78–1.98 Å
O ×1 at 0.6382 0.2949 0.3307; neighbours 3 Co at 1.85–1.91 Å
O ×1 at 0.9534 0.3126 0.6763; neighbours 3 Co at 1.89–1.92 Å, 1 Mg at 1.98 Å
O ×1 at 0.2960 0.3248 0.0193; neighbours 3 Co at 1.85–1.90 Å
O ×1 at 0.6916 0.7016 0.0089; neighbours 3 Co at 1.86–1.89 Å
F ×1 at 0.4056 0.2326 0.6686; neighbours 1 Mg at 1.92 Å, 2 Co at 2.03–2.10 Å
F ×1 at 0.0909 0.1863 0.3099; neighbours 1 Mg at 1.93 Å, 2 Co at 2.09–2.13 Å
F ×1 at 0.7502 0.1796 0.9622; neighbours 3 Co at 1.92–2.14 Å
F ×1 at 0.9168 0.8333 0.6988; neighbours 1 Mg at 2.05 Å, 3 Co at 2.05–2.25 Å
Volume 189.8 Å³ per formula unit, formation energy -1.559 eV/atom

---

### Rb2HgAlCl6
Space group Fm-3m (No. 225), 40 atoms in the conventional cell
Cell: a = 10.275 Å
Rb ×8 at 0.2500 0.2500 0.2500; neighbours 12 Cl at 3.64 Å
Al ×4 at 0.0000 0.0000 0.5000; neighbours 6 Cl at 2.32 Å
Hg ×4 at 0.0000 0.0000 0.0000; neighbours 6 Cl at 2.81 Å
Cl ×24 at 0.2261 0.0000 0.5000; neighbours 1 Al at 2.32 Å, 1 Hg at 2.81 Å, 4 Rb at 3.64 Å
Volume 271.2 Å³ per formula unit, formation energy -1.683 eV/atom
Same arrangement of atoms: Rb2TlAuI6, Eu2InTiO6, K2LiCuF6, Ba2NdRuO6